Relaxed crystal structures (computed, machine-learned potential, ±6 kJ/mol per atom)

U6Rh20P13
Space group P-6 (No. 174), 39 atoms in the conventional cell
Cell: a = 13.283 Å, c = 3.835 Å
U ×3 at 0.1891 0.4723 0.0000
U ×3 at 0.7176 0.1886 0.5000
P ×3 at 0.3878 0.5264 0.5000
P ×3 at 0.7706 0.0543 0.0000
P ×3 at 0.0528 0.2821 0.5000
P ×3 at 0.5261 0.1393 0.0000
P ×1 at 0.0000 0.0000 0.0000
Rh ×3 at 0.4366 0.0200 0.5000
Rh ×1 at 0.6667 0.3333 0.0000
Rh ×3 at 0.4185 0.4381 0.0000
Rh ×3 at 0.9194 0.2481 0.0000
Rh ×1 at 0.3333 0.6667 0.5000
Rh ×3 at 0.9097 0.0884 0.5000
Rh ×3 at 0.0962 0.1935 0.0000
Rh ×3 at 0.2518 0.3291 0.5000
Volume 586.0 Å³ per formula unit, formation energy -3614 kJ/mol

Ga2BiSe4
Space group P4/nnc (No. 126), 28 atoms in the conventional cell, origin choice 2
Cell: a = 7.689 Å, c = 12.494 Å
Ga ×4 at 0.2500 0.7500 0.5000
Ga ×4 at 0.7500 0.2500 0.7500
Bi ×4 at 0.7500 0.7500 0.8759
Se ×16 at 0.4101 0.5710 0.6254
Volume 184.7 Å³ per formula unit, formation energy -421 kJ/mol

Eu2Pd3Bi3
Space group C2/m (No. 12), 16 atoms in the conventional cell
Cell: a = 5.100 Å, b = 5.081 Å, c = 14.614 Å, β = 90.82 °
Eu ×4 at 0.9900 0.5000 0.2707
Bi ×4 at 0.5121 0.5000 0.8900
Bi ×2 at 0.0000 0.5000 0.5000
Pd ×4 at 0.5040 0.5000 0.6031
Pd ×2 at 0.0000 0.5000 0.0000
Volume 189.4 Å³ per formula unit, formation energy -334 kJ/mol

Mn2OF3
Space group Amm2 (No. 38), 60 atoms in the conventional cell
Cell: a = 15.403 Å, b = 6.919 Å, c = 6.672 Å
Mn ×4 at 0.3971 0.0000 0.0257
Mn ×4 at 0.1982 0.0000 0.0210
Mn ×2 at 0.0000 0.0000 0.9473
Mn ×2 at 0.5000 0.0000 0.4901
Mn ×4 at 0.0997 0.0000 0.4823
Mn ×4 at 0.2980 0.0000 0.4945
O ×4 at 0.1977 0.0000 0.3236
O ×4 at 0.3890 0.0000 0.3240
O ×2 at 0.0000 0.0000 0.6448
F ×8 at 0.9008 0.2906 0.4816
F ×8 at 0.2973 0.3002 0.5103
F ×4 at 0.5000 0.3047 0.5159
F ×2 at 0.0000 0.0000 0.2645
F ×4 at 0.2020 0.0000 0.6987
F ×4 at 0.3916 0.0000 0.7071
Volume 71.1 Å³ per formula unit, formation energy -1510 kJ/mol